## Relaxed crystal structure (calculated, from a machine-learned potential, ±0.03 eV per atom)

Cs2Ti2S9
Space group R3 (No. 146), 117 atoms in the conventional cell
Cell: a = 13.444 Å, c = 19.688 Å
Cs ×3 at 0.3333 0.6667 0.3278; neighbours 15 S at 3.30–3.88 Å
Cs ×9 at 0.6536 0.6933 0.1345; neighbours 13 S at 3.47–4.34 Å
Cs ×3 at 0.3333 0.6667 0.9025; neighbours 12 S at 3.48–4.42 Å
Cs ×3 at 0.3333 0.6667 0.6657; neighbours 15 S at 3.30–4.51 Å
Ti ×9 at 0.3425 0.3219 0.1889; neighbours 7 S at 2.37–2.65 Å
Ti ×9 at 0.3792 0.3583 0.3517; neighbours 7 S at 2.37–2.61 Å
S ×9 at 0.1948 0.1968 0.1141; neighbours 2 Ti at 2.37 Å, 4 Cs at 3.47–4.16 Å
S ×9 at 0.6285 0.8661 0.2661; neighbours 1 S at 2.07 Å, 2 Ti at 2.39–2.61 Å, 3 Cs at 3.61–4.42 Å
S ×9 at 0.5237 0.4505 0.2663; neighbours 1 S at 2.05 Å, 2 Ti at 2.39–2.65 Å, 2 Cs at 3.30–3.84 Å
S ×9 at 0.3231 0.4883 0.1893; neighbours 1 S at 2.07 Å, 1 Ti at 2.38 Å, 3 Cs at 3.47–4.03 Å
S ×9 at 0.4417 0.9474 0.3328; neighbours 1 S at 2.05 Å, 1 Ti at 2.38 Å, 4 Cs at 3.30–4.51 Å
S ×9 at 0.5354 0.8411 0.0225; neighbours 1 S at 2.08 Å, 1 Ti at 2.43 Å, 2 Cs at 3.48–3.81 Å
S ×9 at 0.1986 0.3474 0.9503; neighbours 1 S at 2.08 Å, 2 Ti at 2.45–2.53 Å, 4 Cs at 3.85–4.21 Å
S ×9 at 0.6073 0.0867 0.0979; neighbours 1 S at 2.07 Å, 2 Ti at 2.40–2.51 Å, 2 Cs at 3.59–3.62 Å
S ×9 at 0.3958 0.5485 0.4926; neighbours 1 S at 2.07 Å, 1 Ti at 2.42 Å, 3 Cs at 3.66–4.02 Å
Volume 342.4 Å³ per formula unit, formation energy -14.55 eV per formula unit


### LiNiPO4
Space group Pbca (No. 61), 56 atoms in the conventional cell
Cell: a = 5.748 Å, b = 7.339 Å, c = 13.538 Å
Li ×8 at 0.2054 0.1828 0.7140; neighbours 4 O at 1.95–2.10 Å
Ni ×8 at 0.3973 0.1821 0.0298; neighbours 5 O at 1.95–2.13 Å
P ×8 at 0.8914 0.0447 0.1286; neighbours 4 O at 1.50–1.57 Å
O ×8 at 0.8086 0.9648 0.5507; neighbours 1 P at 1.56 Å, 2 Ni at 2.00–2.02 Å
O ×8 at 0.3037 0.0846 0.2694; neighbours 1 P at 1.50 Å, 2 Li at 1.95–2.10 Å
O ×8 at 0.4806 0.1376 0.6298; neighbours 1 P at 1.53 Å, 1 Ni at 1.95 Å, 1 Li at 1.98 Å
O ×8 at 0.0558 0.1996 0.0900; neighbours 1 P at 1.57 Å, 2 Ni at 2.05–2.13 Å, 1 Li at 2.07 Å
Volume 71.4 Å³ per formula unit, formation energy -15.67 eV per formula unit